## Crystal structures (calculated, ±5 kJ/mol per atom)

### BaPrEuFeO6
Space group F-43m (No. 216), 40 atoms in the conventional cell
Cell: a = 8.120 Å
Ba ×4 at 0.7500 0.7500 0.7500; neighbours 12 O at 2.88 Å
Pr ×4 at 0.7500 0.7500 0.2500; neighbours 12 O at 2.88 Å
Eu ×4 at 0.0000 0.0000 0.5000; neighbours 6 O at 2.19 Å
Fe ×4 at 0.5000 0.5000 0.0000; neighbours 6 O at 1.87 Å
O ×24 at 0.7700 0.0000 0.0000; neighbours 1 Fe at 1.87 Å, 1 Eu at 2.19 Å, 2 Ba at 2.88 Å, 2 Pr at 2.88 Å
Volume 133.9 Å³ per formula unit, formation energy -2596 kJ/mol

---

### Na6Be8O11
Space group P-1 (No. 2), 25 atoms in the conventional cell
Cell: a = 5.189 Å, b = 6.365 Å, c = 8.225 Å, α = 103.14 °, β = 94.50 °, γ = 103.05 °
Na ×2 at 0.8100 0.2317 0.2218; neighbours 6 O at 2.45–2.98 Å
Na ×2 at 0.7786 0.6126 0.0004; neighbours 5 O at 2.28–2.48 Å
Na ×2 at 0.9669 0.7425 0.4171; neighbours 7 O at 2.32–2.73 Å
Be ×2 at 0.8346 0.0254 0.8475; neighbours 3 O at 1.52–1.55 Å
Be ×2 at 0.5246 0.8642 0.5508; neighbours 4 O at 1.62–1.66 Å
Be ×2 at 0.4448 0.4283 0.3639; neighbours 4 O at 1.58–1.71 Å
Be ×2 at 0.5374 0.2663 0.7439; neighbours 3 O at 1.53–1.57 Å
O ×2 at 0.2578 0.1721 0.3120; neighbours 3 Be at 1.55–1.64 Å, 3 Na at 2.52–2.98 Å
O ×2 at 0.6367 0.9493 0.3870; neighbours 3 Be at 1.57–1.66 Å, 3 Na at 2.41–2.63 Å
O ×1 at 0.0000 0.0000 0.0000; neighbours 2 Be at 1.52 Å, 4 Na at 2.48 Å
O ×2 at 0.2108 0.7450 0.1508; neighbours 2 Be at 1.53 Å, 3 Na at 2.35–2.62 Å
O ×2 at 0.3314 0.6132 0.4910; neighbours 3 Be at 1.63–1.71 Å, 3 Na at 2.32–2.73 Å
O ×2 at 0.4276 0.4776 0.7813; neighbours 2 Be at 1.55–1.58 Å, 4 Na at 2.28–2.45 Å
Volume 255.3 Å³ per formula unit, formation energy -6193 kJ/mol

---

### CuPb2Cl2O2
Space group I4/mmm (No. 139), 14 atoms in the conventional cell
Cell: a = 3.966 Å, c = 15.766 Å
Cu ×2 at 0.0000 0.0000 0.0000; neighbours 4 O at 1.98 Å, 2 Cl at 2.82 Å
Pb ×4 at 0.5000 0.5000 0.1070; neighbours 4 O at 2.60 Å, 5 Cl at 3.03–3.37 Å
Cl ×4 at 0.0000 0.0000 0.1791; neighbours 1 Cu at 2.82 Å, 5 Pb at 3.03–3.37 Å
O ×4 at 0.0000 0.5000 0.5000; neighbours 2 Cu at 1.98 Å, 4 Pb at 2.60 Å
Volume 124.0 Å³ per formula unit, formation energy -731 kJ/mol

---

### K2CdC4O10
Space group Fdd2 (No. 43), 136 atoms in the conventional cell
Cell: a = 14.492 Å, b = 18.095 Å, c = 7.637 Å
K ×16 at 0.6378 0.8154 0.8583; neighbours 9 O at 2.63–3.48 Å
Cd ×8 at 0.7500 0.7500 0.2867; neighbours 8 O at 2.35–2.44 Å
C ×16 at 0.6125 0.8857 0.3057; neighbours 2 O at 1.25 Å, 1 C at 1.56 Å
C ×16 at 0.9044 0.8700 0.2433; neighbours 2 O at 1.25 Å, 1 C at 1.56 Å
O ×16 at 0.6365 0.8371 0.1986; neighbours 1 C at 1.25 Å, 1 Cd at 2.38 Å, 1 K at 2.63 Å
O ×16 at 0.9589 0.9222 0.2738; neighbours 1 C at 1.25 Å, 1 Cd at 2.37 Å, 2 K at 2.76–3.30 Å
O ×16 at 0.8802 0.8221 0.3531; neighbours 1 C at 1.26 Å, 1 Cd at 2.35 Å, 1 K at 2.82 Å
O ×16 at 0.5588 0.9384 0.2759; neighbours 1 C at 1.25 Å, 1 Cd at 2.44 Å, 2 K at 2.74–2.79 Å
O ×16 at 0.5150 0.7407 0.5767; neighbours 3 K at 2.95–3.48 Å
Volume 250.3 Å³ per formula unit, formation energy -1769 kJ/mol

---

### SrAlF5
Space group P2_1/c (No. 14), 56 atoms in the conventional cell
Cell: a = 8.888 Å, b = 7.405 Å, c = 13.366 Å, β = 127.49 °
Sr ×4 at 0.3246 0.7813 0.6403; neighbours 11 F at 2.49–3.26 Å
Sr ×4 at 0.7638 0.7206 0.5395; neighbours 10 F at 2.47–3.05 Å
Al ×4 at 0.2041 0.7062 0.8359; neighbours 6 F at 1.77–1.88 Å
Al ×4 at 0.8054 0.8033 0.8134; neighbours 6 F at 1.76–1.82 Å
F ×4 at 0.3486 0.0621 0.1688; neighbours 1 Al at 1.82 Å, 3 Sr at 2.56–2.70 Å
F ×4 at 0.1304 0.5119 0.7247; neighbours 2 Al at 1.82–1.88 Å, 2 Sr at 3.05–3.26 Å
F ×4 at 0.2710 0.5515 0.9573; neighbours 1 Al at 1.77 Å, 2 Sr at 2.47–2.51 Å
F ×4 at 0.7235 0.6105 0.8496; neighbours 1 Al at 1.80 Å, 3 Sr at 2.49–3.15 Å
F ×4 at 0.9584 0.8098 0.2866; neighbours 2 Al at 1.81–1.86 Å, 1 Sr at 2.65 Å
F ×4 at 0.6181 0.7317 0.1511; neighbours 1 Al at 1.77 Å, 2 Sr at 2.53 Å
F ×4 at 0.1019 0.6631 0.1974; neighbours 1 Al at 1.77 Å, 2 Sr at 2.55 Å
F ×4 at 0.2607 0.6105 0.4394; neighbours 1 Al at 1.78 Å, 2 Sr at 2.49–2.70 Å
F ×4 at 0.4251 0.7853 0.3629; neighbours 1 Al at 1.77 Å, 2 Sr at 2.49–2.58 Å
F ×4 at 0.0095 0.3191 0.5234; neighbours 1 Al at 1.76 Å, 2 Sr at 2.50–2.63 Å
Volume 87.2 Å³ per formula unit, formation energy -2765 kJ/mol

---

### KRuN2
Space group Pbca (No. 61), 64 atoms in the conventional cell
Cell: a = 5.676 Å, b = 11.360 Å, c = 16.201 Å
K ×8 at 0.2471 0.0096 0.4361; neighbours 8 N at 2.78–3.51 Å
K ×8 at 0.3289 0.2609 0.3132; neighbours 8 N at 2.85–3.35 Å
Ru ×8 at 0.7440 0.0059 0.3122; neighbours 4 N at 1.86–1.87 Å
Ru ×8 at 0.8049 0.2628 0.4377; neighbours 4 N at 1.85–1.88 Å
N ×8 at 0.1176 0.2796 0.4739; neighbours 2 Ru at 1.85–1.88 Å, 4 K at 2.79–3.51 Å
N ×8 at 0.6862 0.4077 0.4007; neighbours 2 Ru at 1.86–1.88 Å, 4 K at 2.78–3.47 Å
N ×8 at 0.7944 0.1593 0.3473; neighbours 2 Ru at 1.86–1.88 Å, 4 K at 2.85–3.40 Å
N ×8 at 0.5646 0.4749 0.2206; neighbours 2 Ru at 1.86 Å, 4 K at 2.78–3.35 Å
Volume 65.3 Å³ per formula unit, formation energy 120 kJ/mol

---

### KH4PO4
Space group C2/c (No. 15), 40 atoms in the conventional cell
Cell: a = 6.772 Å, b = 10.523 Å, c = 7.001 Å, β = 113.70 °
K ×4 at 0.0000 0.9049 0.2500; neighbours 6 O at 2.75–2.81 Å
P ×4 at 0.0000 0.5651 0.2500; neighbours 4 O at 1.51–1.58 Å
H ×8 at 0.0539 0.8128 0.7460
H ×8 at 0.1147 0.6205 0.0172; neighbours 1 O at 0.99 Å
O ×8 at 0.6928 0.9878 0.3846; neighbours 1 P at 1.51 Å, 2 K at 2.75–2.81 Å
O ×8 at 0.0617 0.6645 0.1131; neighbours 1 H at 0.99 Å, 1 P at 1.58 Å, 1 K at 2.80 Å
Volume 114.2 Å³ per formula unit, formation energy -1573 kJ/mol

---

### AgMgP3O9
Space group Pcca (No. 54), 112 atoms in the conventional cell
Cell: a = 13.854 Å, b = 10.699 Å, c = 9.960 Å
Mg ×4 at 0.2500 0.0000 0.9674; neighbours 6 O at 2.01–2.10 Å
Mg ×4 at 0.5000 0.5000 0.0000; neighbours 6 O at 2.02–2.08 Å
Ag ×8 at 0.6239 0.2518 0.4803; neighbours 6 O at 2.35–2.73 Å
P ×8 at 0.6257 0.2482 0.9492; neighbours 4 O at 1.48–1.60 Å
P ×8 at 0.8515 0.4538 0.2616; neighbours 4 O at 1.48–1.60 Å
P ×8 at 0.6007 0.0284 0.7867; neighbours 4 O at 1.48–1.60 Å
O ×8 at 0.8482 0.0657 0.1631; neighbours 1 P at 1.48 Å, 1 Mg at 2.01 Å, 1 Ag at 2.73 Å
O ×8 at 0.6509 0.0544 0.3841; neighbours 1 P at 1.49 Å, 1 Mg at 2.10 Å, 1 Ag at 2.35 Å
O ×8 at 0.9446 0.3264 0.5233; neighbours 1 P at 1.48 Å, 1 Mg at 2.02 Å, 1 Ag at 2.61 Å
O ×8 at 0.7015 0.1799 0.0241; neighbours 1 P at 1.48 Å, 1 Mg at 2.04 Å, 1 Ag at 2.58 Å
O ×8 at 0.9097 0.4195 0.1419; neighbours 1 P at 1.48 Å, 1 Mg at 2.08 Å, 1 Ag at 2.46 Å
O ×8 at 0.6071 0.4577 0.3609; neighbours 1 P at 1.48 Å, 1 Mg at 2.08 Å, 1 Ag at 2.51 Å
O ×4 at 0.7500 0.5000 0.7068; neighbours 2 P at 1.59 Å
O ×8 at 0.6806 0.3287 0.8376; neighbours 2 P at 1.60 Å
O ×8 at 0.5638 0.1515 0.8628; neighbours 2 P at 1.60 Å
O ×4 at 0.0000 0.0344 0.7500; neighbours 2 P at 1.59 Å
Volume 184.5 Å³ per formula unit, formation energy -3259 kJ/mol